Crystal structure (calculated, ±0.05 eV per atom)

PrAuBi2
Space group P4/nmm (No. 129), 8 atoms in the conventional cell, origin choice 2
Cell: a = 4.579 Å, c = 9.939 Å
Pr ×2 at 0.7500 0.7500 0.2395
Bi ×2 at 0.2500 0.2500 0.1861
Bi ×2 at 0.2500 0.7500 0.5000
Au ×2 at 0.2500 0.7500 0.0000
Volume 104.2 Å³ per formula unit, formation energy -2.82 eV per formula unit
Same arrangement of atoms: SmAuBi2, LaAuBi2, NdPdSb2, CeAuBi2